## Mg6CoMnO8 polymorphs (computed, from a machine-learned potential, ±10 kJ/mol)

1) P4/mmm, 151.2 Å³ per formula unit, relative energy 0.0 kJ/mol
   Mg: 6 O at 2.06–2.14 Å
   Mn: 6 O at 2.11–2.17 Å
   Co: 6 O at 2.11–2.14 Å
   O: 2 to 6 Mg at 2.06–2.14 Å, 0 to 2 Mn at 2.11–2.17 Å, 0 to 2 Co at 2.11–2.14 Å

2) P4/mmm, 151.4 Å³ per formula unit, relative energy 2.3 kJ/mol
   Mg: 6 O at 2.09–2.14 Å
   Mn: 6 O at 2.12–2.15 Å
   Co: 6 O at 2.07–2.12 Å
   O: 0 to 2 Co at 2.07–2.12 Å, 4 to 6 Mg at 2.09–2.14 Å, 0 to 2 Mn at 2.12–2.15 Å

* * *

## Relaxed crystal structure (±0.7 kcal/mol per atom)

Li5Co2MnO8
Space group P1 (No. 1), 16 atoms in the conventional cell
Cell: a = 4.861 Å, b = 4.939 Å, c = 5.608 Å, α = 73.29 °, β = 89.97 °, γ = 80.71 °
Li ×1 at 0.7429 0.5024 0.6294
Li ×1 at 0.2576 0.4914 0.3830
Li ×1 at 0.7386 0.5057 0.1199
Li ×1 at 0.2610 0.5030 0.8675
Li ×1 at 0.5001 0.9999 0.7485
Mn ×1 at 0.0003 0.0005 0.9923
Co ×1 at 0.9997 0.9991 0.5014
Co ×1 at 0.5000 0.9999 0.2543
O ×1 at 0.6367 0.2188 0.4276
O ×1 at 0.1339 0.2199 0.1953
O ×1 at 0.6370 0.2245 0.9581
O ×1 at 0.1048 0.2306 0.6942
O ×1 at 0.8951 0.7696 0.8125
O ×1 at 0.3649 0.7768 0.5398
O ×1 at 0.8659 0.7793 0.3050
O ×1 at 0.3613 0.7784 0.0712
Volume 127.1 Å³ per formula unit, formation energy −703 kcal/mol